Relaxed crystal structure (computed, ±0.05 eV per atom)

### Pr2NiSi3
Space group P-6m2 (No. 187), 6 atoms in the conventional cell
Cell: a = 4.044 Å, c = 8.355 Å
Pr ×2 at 0.0000 0.0000 0.7437; neighbours 3 Ni at 3.10 Å, 9 Si at 3.10–3.17 Å, 8 Pr at 4.04–4.28 Å
Si ×1 at 0.3333 0.6667 0.0000; neighbours 3 Si at 2.33 Å, 6 Pr at 3.17 Å
Si ×1 at 0.6667 0.3333 0.5000; neighbours 3 Ni at 2.33 Å, 6 Pr at 3.10 Å
Si ×1 at 0.6667 0.3333 0.0000; neighbours 3 Si at 2.33 Å, 6 Pr at 3.17 Å
Ni ×1 at 0.3333 0.6667 0.5000; neighbours 3 Si at 2.33 Å, 6 Pr at 3.10 Å
Volume 118.3 Å³ per formula unit, formation energy -4.43 eV per formula unit
Same arrangement of atoms: Ce2NiSi3, Nd2FeSi3, Er2NiSi3